## Mixtures of solids and their lowest-energy products at 0 K (computed, machine-learned potential)

OsCl4 + 2 Zn → Os + 2 ZnCl2   -6.21 ± 0.14 eV
Ge3N4 + GdN: no products of lower energy found
MnCl2 + Pt: no products of lower energy found
CCl3 + Tb → C + TbCl3   -9.35 ± 0.1 eV
UCl6 + Hg2Cl2 → 2 HgCl2 + UCl4   -1.42 ± 0.08 eV
2 B2S3 + 3 Zr → 4 B + 3 ZrS2   -9.95 ± 0.4 eV